Relaxed crystal structure (calculated, from a machine-learned potential, ±1.2 kcal/mol per atom)

Ce3Ag4Sn4
Space group C2/m (No. 12), 22 atoms in the conventional cell
Cell: a = 17.075 Å, b = 4.663 Å, c = 7.337 Å, β = 115.41 °
Ce ×4 at 0.1302 0.0000 0.6318
Ce ×2 at 0.5000 0.5000 0.0000
Ag ×4 at 0.3317 0.0000 0.0237
Ag ×4 at 0.1710 0.5000 0.3651
Sn ×4 at 0.2843 0.5000 0.7866
Sn ×4 at 0.4990 0.0000 0.6922
Volume 263.8 Å³ per formula unit, formation energy -166 kcal/mol

---

Relaxed crystal structures (±0.05 eV per atom)

### Ce2AgSn
Space group Fm-3m (No. 225), 16 atoms in the conventional cell
Cell: a = 7.620 Å
Ce ×8; neighbours 4 Sn at 3.30 Å, 4 Ag at 3.30 Å, 6 Ce at 3.81 Å
Ag ×4; neighbours 8 Ce at 3.30 Å
Sn ×4; neighbours 8 Ce at 3.30 Å
Volume 110.6 Å³ per formula unit, formation energy -2.23 eV per formula unit
Same arrangement of atoms: MgSm2Ir, Tm2CuZn, BeRh2Al, Pm2IrZn

---

### Ce5AgSn3
Space group P6_3/mcm (No. 193), 18 atoms in the conventional cell
Cell: a = 9.568 Å, c = 6.699 Å
Ce ×6; neighbours 2 Ag at 3.13 Å, 5 Sn at 3.24–3.49 Å, 10 Ce at 3.87–4.59 Å
Ce ×4; neighbours 8 Ce at 3.35–3.87 Å, 6 Sn at 3.44 Å
Ag ×2; neighbours 6 Ce at 3.13 Å, 2 Ag at 3.35 Å
Sn ×6; neighbours 9 Ce at 3.24–3.49 Å
Volume 265.5 Å³ per formula unit, formation energy -6.57 eV per formula unit
Same arrangement of atoms: Lu5CuPb3, La5FePb3, Tb5CuBi3, Pr5CuBi3

---

### CeAgSn
Space group P6_3mc (No. 186), 6 atoms in the conventional cell
Cell: a = 4.764 Å, c = 7.671 Å
Ce ×2; neighbours 6 Ag at 3.17–3.57 Å, 6 Sn at 3.22–3.49 Å, 8 Ce at 3.84–4.76 Å
Ag ×2; neighbours 4 Sn at 2.81–3.25 Å, 6 Ce at 3.17–3.57 Å
Sn ×2; neighbours 4 Ag at 2.81–3.25 Å, 6 Ce at 3.22–3.49 Å
Volume 75.4 Å³ per formula unit, formation energy -2.15 eV per formula unit
Same arrangement of atoms: ErZnTl, ErAuSn, HoAuSn, PrZnIn

---

### CeAgSn
Space group P-3m1 (No. 164), 6 atoms in the conventional cell
Cell: a = 4.860 Å, c = 7.551 Å
Ce ×2; neighbours 6 Ag at 3.26–3.38 Å, 6 Sn at 3.28–3.63 Å, 8 Ce at 3.56–4.86 Å
Ag ×2; neighbours 3 Ag at 2.81 Å, 6 Ce at 3.26–3.38 Å, 1 Sn at 3.37 Å
Sn ×2; neighbours 3 Sn at 2.87 Å, 6 Ce at 3.28–3.63 Å, 1 Ag at 3.37 Å
Volume 77.2 Å³ per formula unit, formation energy -1.21 eV per formula unit
Same arrangement of atoms: NdAgSn, SmAgSn, LuCuGe, LaAgPb

---

### CeAg2Tl
Space group Fm-3m (No. 225), 16 atoms in the conventional cell
Cell: a = 7.106 Å
Ce ×4; neighbours 8 Ag at 3.08 Å, 6 Tl at 3.55 Å, 12 Ce at 5.02 Å
Tl ×4; neighbours 8 Ag at 3.08 Å, 6 Ce at 3.55 Å
Ag ×8; neighbours 4 Ce at 3.08 Å, 4 Tl at 3.08 Å, 6 Ag at 3.55 Å
Volume 89.7 Å³ per formula unit, formation energy -1.21 eV per formula unit
Same arrangement of atoms: TmNbRu2, MgGdRh2, PmRh2Hg, HoRh2Cd

---

### YbCeAg2
Space group Fm-3m (No. 225), 16 atoms in the conventional cell
Cell: a = 7.392 Å
Yb ×4; neighbours 8 Ag at 3.20 Å, 6 Ce at 3.70 Å
Ce ×4; neighbours 8 Ag at 3.20 Å, 6 Yb at 3.70 Å
Ag ×8; neighbours 4 Ce at 3.20 Å, 4 Yb at 3.20 Å
Volume 101.0 Å³ per formula unit, formation energy -1.04 eV per formula unit
Same arrangement of atoms: CaPmAu2, PmErZn2, PmTmTl2, CaGdHg2

---

### Ag2Cl3
Space group Cc (No. 9), 20 atoms in the conventional cell
Cell: a = 11.881 Å, b = 6.495 Å, c = 7.437 Å, β = 127.87 °
Ag ×4; neighbours 5 Cl at 2.55–3.02 Å
Ag ×4; neighbours 6 Cl at 2.39–2.85 Å
Cl ×4; neighbours 4 Ag at 2.39–3.02 Å
Cl ×4; neighbours 4 Ag at 2.39–2.96 Å
Cl ×4; neighbours 3 Ag at 2.47–2.62 Å
Volume 113.2 Å³ per formula unit, formation energy -2.39 eV per formula unit

---

### AgCl
Space group Fm-3m (No. 225), 8 atoms in the conventional cell
Cell: a = 5.499 Å
Ag ×4; neighbours 6 Cl at 2.75 Å
Cl ×4; neighbours 6 Ag at 2.75 Å
Volume 41.6 Å³ per formula unit, formation energy -1.32 eV per formula unit
Same arrangement of atoms: YN, CoH, AlAs, SnSb